## Crystal structure (computed, from a machine-learned potential, ±0.03 eV/atom)

BeLa2Ga2O7
Space group P-42_1m (No. 113), 24 atoms in the conventional cell
Cell: a = 7.752 Å, c = 5.230 Å
La ×4; neighbours 8 O at 2.41–2.96 Å
Be ×2; neighbours 4 O at 1.67 Å
Ga ×4; neighbours 4 O at 1.82–1.84 Å
O ×2; neighbours 2 Ga at 1.84 Å, 2 La at 2.49 Å
O ×4; neighbours 1 Ga at 1.82 Å, 3 La at 2.41–2.52 Å
O ×8; neighbours 1 Be at 1.67 Å, 1 Ga at 1.84 Å, 2 La at 2.46–2.96 Å
Volume 157.1 Å³ per formula unit, formation energy -3.044 eV/atom
Same arrangement of atoms: Ba2CuGe2O7, Sr2ZnGe2O7, Ca2MgSi2O7, Ca2BeSi2O7